## Relaxed crystal structure (calculated, from a machine-learned potential, ±0.03 eV per atom)

Sr4Al6SO12
Space group I-43m (No. 217), 46 atoms in the conventional cell
Cell: a = 9.241 Å
Sr ×8 at 0.1843 0.8157 0.1843; neighbours 6 O at 2.46–3.06 Å, 1 S at 2.95 Å
Al ×12 at 0.0000 0.7500 0.5000; neighbours 4 O at 1.74 Å
S ×2 at 0.5000 0.5000 0.5000; neighbours 4 Sr at 2.95 Å
O ×24 at 0.4467 0.8477 0.1523; neighbours 2 Al at 1.74 Å, 2 Sr at 2.46–3.06 Å
Volume 394.6 Å³ per formula unit, formation energy -77.59 eV per formula unit